Crystal structures of BaSrCaWO6 (computed, ±7 meV/atom)

1) Cm, 141.8 Å³ per formula unit, energy above the lowest 0 meV/atom; a = 10.072 Å, b = 5.840 Å, c = 5.896 Å, β = 125.2 °
   Ba: 12 O at 2.63–3.28 Å
   Sr: 12 O at 2.54–3.37 Å
   Ca: 6 O at 2.27–2.29 Å
   W: 6 O at 1.91–1.93 Å
   O: 1 W at 1.91–1.93 Å, 1 Ca at 2.27–2.29 Å, 2 Sr at 2.54–3.37 Å, 2 Ba at 2.63–3.28 Å

2) P1, 146.6 Å³ per formula unit, energy above the lowest 85 meV/atom; a = 8.369 Å, b = 8.372 Å, c = 8.373 Å, α = 90.9 °, β = 90.1 °, γ = 90.8 °
   Ba: 10 to 12 O at 2.57–3.60 Å
   Sr: 6 O at 2.35–2.53 Å
   Ca: 6 to 7 O at 2.33–3.06 Å
   W: 6 O at 1.89–2.00 Å
   O: 1 W at 1.89–2.00 Å, 1 Sr at 2.35–2.53 Å, 1 to 3 Ba at 2.57–3.60 Å, 0 to 2 Ca at 2.33–3.06 Å

3) F-43m, 152.6 Å³ per formula unit, energy above the lowest 241 meV/atom; a = 8.482 Å
   Ba: 12 O at 3.01 Å
   Sr: 6 O at 2.33 Å
   Ca: 12 O at 3.01 Å
   W: 6 O at 1.91 Å
   O: 1 W at 1.91 Å, 1 Sr at 2.33 Å, 2 Ba at 3.01 Å, 2 Ca at 3.01 Å

4) F-43m, 142.8 Å³ per formula unit, energy above the lowest 26 meV/atom; a = 8.297 Å
   Ba: 12 O at 2.94 Å
   Sr: 12 O at 2.94 Å
   Ca: 6 O at 2.24 Å
   W: 6 O at 1.91 Å
   O: 1 W at 1.91 Å, 1 Ca at 2.24 Å, 2 Ba at 2.94 Å, 2 Sr at 2.94 Å

5) P222, 141.9 Å³ per formula unit, energy above the lowest 2 meV/atom; a = 8.254 Å, b = 8.291 Å, c = 8.296 Å
   Ba: 12 O at 2.70–3.33 Å
   Sr: 12 O at 2.53–3.35 Å
   Ca: 6 O at 2.26–2.29 Å
   W: 6 O at 1.91–1.93 Å
   O: 1 W at 1.91–1.93 Å, 1 Ca at 2.26–2.29 Å, 1 to 3 Sr at 2.53–3.35 Å, 1 to 3 Ba at 2.70–3.33 Å

6) P-1, 141.9 Å³ per formula unit, energy above the lowest 0 meV/atom; a = 5.857 Å, b = 5.858 Å, c = 8.273 Å, α = 89.6 °, β = 89.7 °, γ = 89.8 °
   Ba: 12 O at 2.69–3.46 Å
   Sr: 12 O at 2.55–3.32 Å
   Ca: 6 O at 2.27–2.30 Å
   W: 6 O at 1.92–1.93 Å
   O: 1 W at 1.92–1.93 Å, 1 Ca at 2.27–2.30 Å, 2 Ba at 2.69–3.46 Å, 2 Sr at 2.55–3.32 Å

7) P-1, 146.9 Å³ per formula unit, energy above the lowest 99 meV/atom; a = 5.841 Å, b = 5.969 Å, c = 8.431 Å, α = 89.5 °, β = 88.8 °, γ = 90.0 °
   Ba: 10 O at 2.59–3.34 Å
   Sr: 6 O at 2.39–2.48 Å
   Ca: 7 O at 2.36–3.03 Å
   W: 6 O at 1.91–1.95 Å
   O: 1 W at 1.91–1.95 Å, 1 Sr at 2.39–2.48 Å, 1 to 2 Ba at 2.59–3.34 Å, 1 to 2 Ca at 2.36–3.03 Å

8) P-4n2, 146.3 Å³ per formula unit, energy above the lowest 132 meV/atom; a = 5.825 Å, c = 8.621 Å
   Ba: 12 O at 2.77–3.33 Å
   Sr: 6 O at 2.36–2.42 Å
   Ca: 8 O at 2.44–2.92 Å
   W: 6 O at 1.91–1.95 Å
   O: 1 W at 1.91–1.95 Å, 1 Sr at 2.36–2.42 Å, 1 to 2 Ca at 2.44–2.92 Å, 2 Ba at 2.77–3.33 Å

---

Relaxed crystal structures (±0.05 eV/atom)

Sr3WO6
Space group P1 (No. 1), 60 atoms in the conventional cell
Cell: a = 10.069 Å, b = 10.075 Å, c = 10.113 Å, α = 80.51 °, β = 71.27 °, γ = 60.41 °
Sr ×1 at 0.4753 0.6449 0.7628
Sr ×1 at 0.5911 0.3781 0.2616
Sr ×1 at 0.0555 0.3622 0.7163
Sr ×1 at 0.8870 0.6571 0.2143
Sr ×1 at 0.7503 0.9418 0.7773
Sr ×1 at 0.1730 0.0501 0.3063
Sr ×1 at 0.0813 0.6638 0.8699
Sr ×1 at 0.9689 0.3171 0.0887
Sr ×1 at 0.7086 0.3031 0.8818
Sr ×1 at 0.2575 0.7013 0.1381
Sr ×1 at 0.2011 0.3599 0.3491
Sr ×1 at 0.7876 0.6858 0.5690
Sr ×1 at 0.3393 0.0177 0.9125
Sr ×1 at 0.5819 0.0203 0.1504
Sr ×1 at 0.4618 0.3167 0.6400
Sr ×1 at 0.5029 0.7156 0.3808
Sr ×1 at 0.1538 0.9760 0.6568
Sr ×1 at 0.8573 0.9859 0.3626
W ×1 at 0.9986 0.0003 0.9989
W ×1 at 0.6571 0.6690 0.0078
W ×1 at 0.3322 0.3350 0.0003
W ×1 at 0.1579 0.6676 0.5097
W ×1 at 0.8234 0.3339 0.5134
W ×1 at 0.4973 0.0159 0.5023
O ×1 at 0.9274 0.9768 0.8584
O ×1 at 0.1133 0.0071 0.1145
O ×1 at 0.3741 0.0460 0.3822
O ×1 at 0.6643 0.9678 0.5800
O ×1 at 0.8047 0.1661 0.0925
O ×1 at 0.2128 0.8358 0.8982
O ×1 at 0.5460 0.1713 0.4001
O ×1 at 0.4706 0.8401 0.5882
O ×1 at 0.3377 0.1326 0.6510
O ×1 at 0.6768 0.8591 0.3570
O ×1 at 0.0505 0.1508 0.8772
O ×1 at 0.9576 0.8584 0.1205
O ×1 at 0.7614 0.2002 0.6390
O ×1 at 0.0925 0.8830 0.4723
O ×1 at 0.5055 0.1397 0.9197
O ×1 at 0.4666 0.8315 0.1295
O ×1 at 0.2324 0.2241 0.1322
O ×1 at 0.6028 0.7776 0.8430
O ×1 at 0.8769 0.2281 0.3471
O ×1 at 0.2623 0.6788 0.6323
O ×1 at 0.2048 0.3556 0.8839
O ×1 at 0.7743 0.7772 0.0045
O ×1 at 0.7712 0.4536 0.6761
O ×1 at 0.0369 0.6824 0.3872
O ×1 at 0.6115 0.4595 0.4993
O ×1 at 0.3417 0.6116 0.3498
O ×1 at 0.8963 0.4760 0.4021
O ×1 at 0.2296 0.4526 0.5400
O ×1 at 0.1667 0.5240 0.0892
O ×1 at 0.8468 0.5040 0.9172
O ×1 at 0.4274 0.4330 0.8570
O ×1 at 0.7106 0.5602 0.1814
O ×1 at 0.9767 0.6956 0.6681
O ×1 at 0.5425 0.5628 0.0105
O ×1 at 0.4449 0.3158 0.1277
O ×1 at 0.0429 0.2188 0.5251
Volume 140.8 Å³ per formula unit, formation energy -3.014 eV/atom

ZnCr2Se2S2
Space group F-43m (No. 216), 56 atoms in the conventional cell
Cell: a = 10.216 Å
Zn ×4 at 0.0000 0.0000 0.0000
Zn ×4 at 0.2500 0.7500 0.7500
Cr ×16 at 0.6295 0.6295 0.6295
Se ×16 at 0.3850 0.8850 0.8850
S ×16 at 0.8655 0.8655 0.8655
Volume 133.3 Å³ per formula unit, formation energy -0.889 eV/atom
Same arrangement of atoms: CdIn2Se2S2

Li5NiNb6O18
Space group P1 (No. 1), 60 atoms in the conventional cell
Cell: a = 7.528 Å, b = 8.890 Å, c = 10.975 Å, α = 105.97 °, β = 95.37 °, γ = 113.54 °
Li ×1 at 0.2172 0.9988 0.2847
Li ×1 at 0.0485 0.6650 0.4487
Li ×1 at 0.3832 0.3361 0.1149
Li ×1 at 0.0488 0.6690 0.9496
Li ×1 at 0.7112 0.9962 0.7773
Li ×1 at 0.5521 0.6591 0.4479
Li ×1 at 0.8818 0.3300 0.1137
Li ×1 at 0.5483 0.6645 0.9477
Li ×1 at 0.3805 0.3306 0.6153
Li ×1 at 0.8837 0.3313 0.6173
Nb ×1 at 0.3282 0.6637 0.1657
Nb ×1 at 0.4941 0.9971 0.5030
Nb ×1 at 0.1613 0.3317 0.3317
Nb ×1 at 0.4930 0.9968 0.9938
Nb ×1 at 0.3310 0.6573 0.6638
Nb ×1 at 0.9960 0.9958 0.5034
Nb ×1 at 0.8298 0.6684 0.1688
Nb ×1 at 0.6633 0.3270 0.3313
Nb ×1 at 0.1573 0.3328 0.8340
Nb ×1 at 0.8292 0.6603 0.6644
Nb ×1 at 0.9947 0.9977 0.0021
Nb ×1 at 0.6630 0.3330 0.8354
Ni ×1 at 0.7078 0.0100 0.2941
Ni ×1 at 0.2150 0.9997 0.7990
O ×1 at 0.0218 0.8731 0.1087
O ×1 at 0.3465 0.7888 0.0238
O ×1 at 0.0534 0.5831 0.1271
O ×1 at 0.0301 0.8745 0.6122
O ×1 at 0.4020 0.8851 0.2963
O ×1 at 0.3179 0.4674 0.0056
O ×1 at 0.6432 0.7596 0.1703
O ×1 at 0.3463 0.7835 0.5221
O ×1 at 0.7204 0.9075 0.4703
O ×1 at 0.0545 0.5796 0.6270
O ×1 at 0.3532 0.5387 0.2731
O ×1 at 0.0665 0.2162 0.1313
O ×1 at 0.4140 0.8762 0.7936
O ×1 at 0.9844 0.7996 0.3404
O ×1 at 0.3199 0.4619 0.5032
O ×1 at 0.6424 0.7478 0.6652
O ×1 at 0.6813 0.4592 0.1931
O ×1 at 0.0130 0.1199 0.3573
O ×1 at 0.3886 0.2471 0.2932
O ×1 at 0.7200 0.9141 0.9626
O ×1 at 0.3530 0.5333 0.7729
O ×1 at 0.0650 0.2143 0.6315
O ×1 at 0.7383 0.5473 0.4633
O ×1 at 0.9870 0.7981 0.8394
O ×1 at 0.6492 0.1406 0.1643
O ×1 at 0.9739 0.4193 0.3338
O ×1 at 0.3068 0.0850 0.5013
O ×1 at 0.0007 0.1270 0.8609
O ×1 at 0.6804 0.4512 0.6896
O ×1 at 0.3841 0.2449 0.7939
O ×1 at 0.6914 0.2037 0.4433
O ×1 at 0.7311 0.5496 0.9645
O ×1 at 0.6490 0.1313 0.6730
O ×1 at 0.3034 0.0906 0.9994
O ×1 at 0.9723 0.4232 0.8342
O ×1 at 0.6870 0.2058 0.9395
Volume 314.9 Å³ per formula unit, formation energy -2.659 eV/atom

CaH8C2N4O5
Space group P-1 (No. 2), 40 atoms in the conventional cell
Cell: a = 6.315 Å, b = 7.549 Å, c = 7.823 Å, α = 77.12 °, β = 83.96 °, γ = 72.36 °
Ca ×2 at 0.8047 0.8818 0.9472
H ×2 at 0.5203 0.5073 0.7578
H ×2 at 0.8494 0.6233 0.6789
H ×2 at 0.8473 0.4828 0.8739
H ×2 at 0.8241 0.2112 0.4245
H ×2 at 0.5138 0.1322 0.6326
H ×2 at 0.7057 0.9545 0.5647
H ×2 at 0.7926 0.6500 0.2915
H ×2 at 0.7845 0.4985 0.1803
C ×2 at 0.3811 0.7489 0.8542
C ×2 at 0.9705 0.1916 0.6516
N ×2 at 0.5514 0.6231 0.7818
N ×2 at 0.7741 0.6130 0.8013
N ×2 at 0.8050 0.1819 0.5571
N ×2 at 0.6777 0.0587 0.6349
O ×2 at 0.4232 0.8763 0.9126
O ×2 at 0.1879 0.7288 0.8488
O ×2 at 0.9626 0.1361 0.8163
O ×2 at 0.1171 0.2622 0.5650
O ×2 at 0.7375 0.6334 0.1845
Volume 173.1 Å³ per formula unit, formation energy -0.923 eV/atom

---

Relaxed crystal structure (±0.03 eV/atom)

Sr2CoWO6
Space group P2_1/c (No. 14), 20 atoms in the conventional cell
Cell: a = 5.597 Å, b = 5.573 Å, c = 9.663 Å, β = 125.35 °
Sr ×4 at 0.2480 0.9832 0.7505; neighbours 12 O at 2.53–3.12 Å
Co ×2 at 0.5000 0.5000 0.0000; neighbours 6 O at 2.07 Å
W ×2 at 0.0000 0.5000 0.5000; neighbours 6 O at 1.91 Å
O ×4 at 0.2910 0.5058 0.7399; neighbours 1 W at 1.91 Å, 1 Co at 2.07 Å, 4 Sr at 2.53–3.07 Å
O ×4 at 0.8108 0.2363 0.5266; neighbours 1 W at 1.91 Å, 1 Co at 2.08 Å, 4 Sr at 2.56–3.12 Å
O ×4 at 0.2357 0.2824 0.4738; neighbours 1 W at 1.91 Å, 1 Co at 2.07 Å, 4 Sr at 2.56–3.12 Å
Volume 122.9 Å³ per formula unit, formation energy -2.659 eV/atom